## Relaxed crystal structures (computed, ±0.05 eV per atom)

PrPd3As2
Space group C2/m (No. 12), 36 atoms in the conventional cell
Cell: a = 16.546 Å, b = 4.074 Å, c = 9.960 Å, β = 107.83 °
Pr ×4 at 0.6554 0.5000 0.7023; neighbours 6 As at 3.10–3.21 Å, 11 Pd at 3.20–3.58 Å, 3 Pr at 4.07–4.48 Å
Pr ×2 at 0.5000 0.5000 0.0000; neighbours 6 As at 3.14 Å, 10 Pd at 3.16–3.71 Å, 4 Pr at 4.07–4.48 Å
As ×4 at 0.6985 0.5000 0.1304; neighbours 6 Pd at 2.48–2.58 Å, 3 Pr at 3.14–3.21 Å
As ×4 at 0.9622 0.5000 0.2137; neighbours 5 Pd at 2.49–2.74 Å, 4 Pr at 3.10–3.14 Å
As ×4 at 0.8640 0.5000 0.5459; neighbours 7 Pd at 2.39–2.66 Å, 2 Pr at 3.14 Å
Pd ×4 at 0.5438 0.5000 0.3340; neighbours 4 As at 2.53–2.61 Å, 5 Pd at 2.81–2.96 Å, 3 Pr at 3.18–3.57 Å
Pd ×4 at 0.7210 0.5000 0.3916; neighbours 4 As at 2.39–2.66 Å, 5 Pd at 2.81–2.91 Å, 3 Pr at 3.22–3.58 Å
Pd ×4 at 0.6254 0.0000 0.2026; neighbours 4 As at 2.46–2.74 Å, 5 Pd at 2.76–2.96 Å, 3 Pr at 3.16–3.46 Å
Pd ×2 at 0.5000 0.0000 0.5000; neighbours 4 As at 2.43–2.73 Å, 4 Pd at 2.85 Å, 4 Pr at 3.41 Å
Pd ×4 at 0.8198 0.5000 0.0328; neighbours 4 As at 2.48–2.57 Å, 3 Pd at 2.76–3.00 Å, 5 Pr at 3.26–3.71 Å
Volume 106.5 Å³ per formula unit, formation energy -5.65 eV per formula unit

SrRh2As2
Space group I4/mmm (No. 139), 10 atoms in the conventional cell
Cell: a = 4.027 Å, c = 11.898 Å
Sr ×2 at 0.0000 0.0000 0.0000; neighbours 8 As at 3.26 Å, 8 Rh at 3.59 Å, 4 Sr at 4.03 Å
As ×4 at 0.0000 0.0000 0.3665; neighbours 4 Rh at 2.44 Å, 4 Sr at 3.26 Å
Rh ×4 at 0.5000 0.0000 0.2500; neighbours 4 As at 2.44 Å, 4 Rh at 2.85 Å, 4 Sr at 3.59 Å
Volume 96.5 Å³ per formula unit, formation energy -4.15 eV per formula unit

MgH8I2O10
Space group P2_1/c (No. 14), 42 atoms in the conventional cell
Cell: a = 8.248 Å, b = 6.540 Å, c = 8.475 Å, β = 99.78 °
Mg ×2 at 0.0000 0.5000 0.0000; neighbours 6 O at 2.01–2.09 Å
H ×4 at 0.2732 0.2244 0.5577; neighbours 1 O at 0.98 Å
H ×4 at 0.2646 0.1154 0.7225; neighbours 1 O at 0.97 Å
H ×4 at 0.1559 0.0037 0.2594; neighbours 1 O at 0.97 Å
H ×4 at 0.9933 0.1207 0.1914; neighbours 1 O at 0.98 Å
I ×4 at 0.6629 0.3187 0.4686; neighbours 3 O at 1.80–1.81 Å
O ×4 at 0.1176 0.7228 0.4809; neighbours 1 I at 1.81 Å, 1 Mg at 2.08 Å
O ×4 at 0.2334 0.3972 0.1067; neighbours 2 H at 0.97 Å, 1 Mg at 2.09 Å
O ×4 at 0.0648 0.4200 0.7902; neighbours 2 H at 0.97 Å, 1 Mg at 2.01 Å
O ×4 at 0.6516 0.3841 0.2610; neighbours 1 I at 1.80 Å
O ×4 at 0.3390 0.4294 0.4424; neighbours 1 I at 1.81 Å
Volume 225.2 Å³ per formula unit, formation energy -22.89 eV per formula unit


## Relaxed crystal structure (±3 kJ/mol per atom)

### La4Mo9O36
Space group Cc (No. 9), 196 atoms in the conventional cell
Cell: a = 14.357 Å, b = 20.951 Å, c = 12.174 Å, β = 124.49 °
La ×4 at 0.7303 0.2605 0.0092; neighbours 9 O at 2.46–2.66 Å
La ×4 at 0.2759 0.2528 0.0260; neighbours 9 O at 2.45–2.71 Å
La ×4 at 0.9983 0.5047 0.4494; neighbours 9 O at 2.48–2.71 Å
La ×4 at 0.4962 0.5168 0.0143; neighbours 9 O at 2.43–2.65 Å
Mo ×4 at 0.4445 0.3761 0.7717; neighbours 4 O at 1.74–1.83 Å
Mo ×4 at 0.0326 0.6275 0.2064; neighbours 4 O at 1.74–1.85 Å
Mo ×4 at 0.7863 0.4567 0.0448; neighbours 4 O at 1.74–1.84 Å
Mo ×4 at 0.1643 0.5860 0.8045; neighbours 4 O at 1.74–1.87 Å
Mo ×4 at 0.4751 0.2784 0.4406; neighbours 4 O at 1.74–1.85 Å
Mo ×4 at 0.5982 0.6594 0.6992; neighbours 4 O at 1.74–1.86 Å
Mo ×4 at 0.7374 0.3633 0.7733; neighbours 5 O at 1.72–2.25 Å
Mo ×4 at 0.9237 0.3103 0.3751; neighbours 6 O at 1.72–2.57 Å
Mo ×4 at 0.3307 0.4351 0.1708; neighbours 5 O at 1.72–2.14 Å
O ×4 at 0.1379 0.6815 0.3154; neighbours 1 Mo at 1.75 Å, 1 La at 2.58 Å
O ×4 at 0.4074 0.4372 0.8379; neighbours 1 Mo at 1.75 Å, 1 La at 2.43 Å
O ×4 at 0.3265 0.3303 0.6602; neighbours 1 Mo at 1.74 Å, 1 La at 2.46 Å
O ×4 at 0.3980 0.2542 0.5040; neighbours 1 Mo at 1.74 Å, 1 La at 2.46 Å
O ×4 at 0.6443 0.6716 0.8644; neighbours 1 Mo at 1.74 Å, 1 La at 2.47 Å
O ×4 at 0.0832 0.5708 0.1484; neighbours 1 Mo at 1.74 Å, 1 La at 2.55 Å
O ×4 at 0.6528 0.4838 0.9953; neighbours 1 Mo at 1.75 Å, 1 La at 2.48 Å
O ×4 at 0.1823 0.6645 0.8598; neighbours 1 Mo at 1.74 Å, 1 La at 2.53 Å
O ×4 at 0.8436 0.5057 0.9824; neighbours 1 Mo at 1.74 Å, 1 La at 2.48 Å
O ×4 at 0.0529 0.5799 0.6379; neighbours 1 Mo at 1.74 Å, 1 La at 2.52 Å
O ×4 at 0.1053 0.7398 0.5255; neighbours 1 Mo at 1.74 Å, 1 La at 2.45 Å
O ×4 at 0.5865 0.5783 0.6601; neighbours 1 Mo at 1.75 Å, 1 La at 2.49 Å
O ×4 at 0.0647 0.7049 0.9937; neighbours 1 Mo at 1.72 Å, 1 La at 2.56 Å
O ×4 at 0.3292 0.2559 0.8587; neighbours 1 Mo at 1.87 Å, 1 La at 2.55 Å
O ×4 at 0.2105 0.5056 0.6147; neighbours 1 Mo at 1.91 Å, 1 La at 2.53 Å
O ×4 at 0.6715 0.2953 0.7784; neighbours 1 Mo at 1.73 Å, 1 La at 2.54 Å
O ×4 at 0.4767 0.5731 0.8179; neighbours 1 Mo at 1.84 Å, 1 La at 2.54 Å
O ×4 at 0.3590 0.5310 0.5621; neighbours 1 Mo at 1.74 Å, 1 La at 2.55 Å
O ×4 at 0.6535 0.4369 0.7281; neighbours 1 Mo at 1.84 Å, 1 La at 2.48 Å
O ×4 at 0.2736 0.6388 0.6085; neighbours 1 Mo at 1.72 Å, 1 La at 2.49 Å
O ×4 at 0.7556 0.6504 0.1470; neighbours 1 Mo at 1.72 Å, 1 La at 2.71 Å
O ×4 at 0.9143 0.6920 0.7278; neighbours 1 Mo at 1.72 Å, 1 La at 2.66 Å
O ×4 at 0.8930 0.6188 0.3973; neighbours 1 Mo at 1.90 Å, 1 La at 2.71 Å
O ×4 at 0.8926 0.6031 0.8827; neighbours 1 Mo at 1.88 Å, 1 La at 2.58 Å
O ×4 at 0.7120 0.3054 0.1883; neighbours 2 Mo at 1.86–2.57 Å, 1 La at 2.52 Å
O ×4 at 0.4648 0.3061 0.0948; neighbours 1 Mo at 1.75 Å, 1 La at 2.59 Å
O ×4 at 0.1306 0.4603 0.3967; neighbours 1 Mo at 1.75 Å, 1 La at 2.50 Å
O ×4 at 0.5527 0.3292 0.8994; neighbours 1 Mo at 1.75 Å, 1 La at 2.55 Å
O ×4 at 0.4924 0.6342 0.9657; neighbours 1 Mo at 1.85 Å, 1 La at 2.52 Å
O ×4 at 0.2944 0.4416 0.3186; neighbours 2 Mo at 1.87–2.14 Å, 1 La at 2.65 Å
O ×4 at 0.4891 0.4117 0.6714; neighbours 1 Mo at 1.83 Å, 1 La at 2.48 Å
O ×4 at 0.4001 0.7420 0.7719; neighbours 1 Mo at 1.75 Å, 1 La at 2.47 Å
O ×4 at 0.9153 0.6688 0.0569; neighbours 2 Mo at 1.85–2.32 Å, 1 La at 2.53 Å
O ×4 at 0.7746 0.6238 0.4776; neighbours 2 Mo at 1.84–2.25 Å, 1 La at 2.59 Å
O ×4 at 0.9895 0.5859 0.2960; neighbours 1 Mo at 1.76 Å, 1 La at 2.48 Å
O ×4 at 0.8759 0.5402 0.7194; neighbours 1 Mo at 1.75 Å, 1 La at 2.50 Å
Volume 754.6 Å³ per formula unit, formation energy -9972 kJ/mol